Relaxed crystal structure (computed, ±0.05 eV per atom)

CoH6PNO5
Space group Pnma (No. 62), 56 atoms in the conventional cell
Cell: a = 17.507 Å, b = 5.587 Å, c = 4.747 Å
Co ×4 at 0.2610 0.2500 0.8854
P ×4 at 0.1534 0.2500 0.3156
H ×8 at 0.3458 0.1114 0.3072
H ×4 at 0.0185 0.2500 0.5711
H ×4 at 0.0223 0.2500 0.9294
H ×8 at 0.9532 0.0986 0.7581
N ×4 at 0.9863 0.2500 0.7554
O ×4 at 0.3530 0.2500 0.1858
O ×4 at 0.1664 0.2500 0.6308
O ×8 at 0.1919 0.0310 0.1697
O ×4 at 0.0675 0.2500 0.2545
Volume 116.1 Å³ per formula unit, formation energy -18.93 eV per formula unit

* * *

Relaxed crystal structures (±0.03 eV/atom)

CeSe2
Space group P-3m1 (No. 164), 3 atoms in the conventional cell
Cell: a = 4.182 Å, c = 5.977 Å
Ce ×1; neighbours 6 Se at 2.84 Å
Se ×2; neighbours 3 Ce at 2.84 Å
Volume 90.5 Å³ per formula unit, formation energy -1.644 eV/atom

Rb2LiBiBr6
Space group Fm-3m (No. 225), 40 atoms in the conventional cell
Cell: a = 10.927 Å
Rb ×8; neighbours 12 Br at 3.86 Å
Li ×4; neighbours 6 Br at 2.65 Å
Bi ×4; neighbours 6 Br at 2.81 Å
Br ×24; neighbours 1 Li at 2.65 Å, 1 Bi at 2.81 Å, 4 Rb at 3.86 Å
Volume 326.2 Å³ per formula unit, formation energy -1.440 eV/atom

ZnCo2P4O14
Space group Pc (No. 7), 42 atoms in the conventional cell
Cell: a = 6.895 Å, b = 8.160 Å, c = 8.936 Å, β = 115.26 °
Zn ×2; neighbours 5 O at 1.93–2.19 Å
Co ×2; neighbours 6 O at 1.90–2.11 Å
Co ×2; neighbours 6 O at 1.88–2.15 Å
P ×2; neighbours 4 O at 1.48–1.59 Å
P ×2; neighbours 4 O at 1.50–1.58 Å
P ×2; neighbours 4 O at 1.49–1.58 Å
P ×2; neighbours 4 O at 1.50–1.61 Å
O ×2; neighbours 2 P at 1.58 Å
O ×2; neighbours 1 P at 1.48 Å, 1 Zn at 1.93 Å
O ×2; neighbours 1 P at 1.50 Å, 1 Co at 1.94 Å
O ×2; neighbours 2 P at 1.59 Å
O ×2; neighbours 1 P at 1.54 Å, 2 Co at 2.09–2.15 Å
O ×2; neighbours 1 P at 1.50 Å, 1 Co at 1.90 Å
O ×2; neighbours 1 P at 1.52 Å, 1 Co at 1.91 Å
O ×2; neighbours 1 P at 1.54 Å, 1 Co at 2.00 Å, 1 Zn at 2.14 Å
O ×2; neighbours 1 P at 1.55 Å, 2 Co at 2.03–2.11 Å
O ×2; neighbours 1 P at 1.51 Å, 1 Co at 1.88 Å
O ×2; neighbours 1 P at 1.54 Å, 1 Co at 2.02 Å, 1 Zn at 2.08 Å
O ×2; neighbours 1 P at 1.49 Å, 1 Zn at 2.02 Å
O ×2; neighbours 1 P at 1.53 Å, 1 Co at 2.06 Å, 1 Zn at 2.19 Å
O ×2; neighbours 1 P at 1.50 Å, 1 Co at 1.92 Å
Volume 227.4 Å³ per formula unit, formation energy -2.085 eV/atom